# Relaxed crystal structure (computed, from a machine-learned potential, ±0.7 kcal/mol per atom)

Na7La2In2SiP5O24
Space group P1 (No. 1), 123 atoms in the conventional cell
Cell: a = 9.032 Å, b = 9.107 Å, c = 22.562 Å, α = 90.52 °, β = 90.33 °, γ = 119.48 °
Na: neighbours 5 to 8 O at 2.23–3.04 Å
La: neighbours 7 to 9 O at 2.28–3.38 Å
In: neighbours 6 O at 2.04–2.40 Å
Si: neighbours 4 O at 1.62–1.65 Å
P: neighbours 4 O at 1.51–1.56 Å
O: neighbours 0 to 1 P at 1.51–1.56 Å, 0 to 1 In at 2.04–2.40 Å, 0 to 3 Na at 2.23–3.04 Å, 0 to 2 La at 2.28–3.38 Å, 0 to 1 Si at 1.62–1.65 Å
Volume 538.5 Å³ per formula unit, formation energy -2567 kcal/mol